# Crystal structures (calculated, ±0.05 eV per atom)

### KSrH16AsO12
Space group I4_1md (No. 109), 124 atoms in the conventional cell
Cell: a = 7.090 Å, c = 23.448 Å
K ×4 at 0.5000 0.0000 0.0898; neighbours 8 O at 2.76–2.87 Å
Sr ×4 at 0.5000 0.0000 0.2495; neighbours 8 O at 2.61–2.62 Å
As ×4 at 0.0000 0.5000 0.1728; neighbours 4 O at 1.69 Å
H ×16 at 0.8538 0.8905 0.1642; neighbours 1 O at 0.98 Å
H ×16 at 0.6098 0.6420 0.1862; neighbours 1 O at 0.98 Å
H ×16 at 0.2715 0.1712 0.7659; neighbours 1 O at 0.98 Å
H ×16 at 0.2074 0.1757 0.8285; neighbours 1 O at 0.98 Å
O ×8 at 0.0000 0.3017 0.1330; neighbours 1 As at 1.69 Å
O ×8 at 0.1977 0.5000 0.2130; neighbours 1 As at 1.69 Å
O ×8 at 0.7824 0.0000 0.1772; neighbours 2 H at 0.98 Å, 1 Sr at 2.62 Å, 1 K at 2.87 Å
O ×8 at 0.5000 0.7199 0.1773; neighbours 2 H at 0.98 Å, 1 Sr at 2.61 Å, 1 K at 2.86 Å
O ×16 at 0.2315 0.2591 0.7959; neighbours 2 H at 0.98 Å, 1 Sr at 2.61 Å, 1 K at 2.76 Å
Volume 294.7 Å³ per formula unit, formation energy -44.25 eV per formula unit

### CrF5
Space group P-1 (No. 2), 12 atoms in the conventional cell
Cell: a = 2.933 Å, b = 5.177 Å, c = 16.807 Å, α = 90.04 °, β = 90.94 °, γ = 105.78 °
Cr ×1 at 0.0000 0.0000 0.5000; neighbours 6 F at 1.73–1.90 Å
Cr ×1 at 0.5000 0.0000 0.0000; neighbours 6 F at 1.72–1.90 Å
F ×2 at 0.4545 0.4088 0.7491
F ×2 at 0.5567 0.1265 0.4388; neighbours 2 Cr at 1.90 Å
F ×2 at 0.3646 0.7077 0.0545; neighbours 1 Cr at 1.72 Å
F ×2 at 0.1464 0.2946 0.5547; neighbours 1 Cr at 1.73 Å
F ×2 at 0.0658 0.1290 0.0611; neighbours 2 Cr at 1.90 Å
Volume 122.8 Å³ per formula unit, formation energy -10.80 eV per formula unit

### Er2Fe17C
Space group C2/m (No. 12), 40 atoms in the conventional cell
Cell: a = 9.614 Å, b = 8.571 Å, c = 6.389 Å, β = 99.29 °
Er ×4 at 0.1610 0.5000 0.3438; neighbours 1 C at 2.47 Å, 19 Fe at 2.99–3.28 Å, 1 Er at 3.95 Å
Fe ×4 at 0.4036 0.5000 0.0968; neighbours 13 Fe at 2.39–2.77 Å, 1 Er at 3.02 Å
Fe ×4 at 0.8442 0.5000 0.1528; neighbours 1 C at 1.92 Å, 9 Fe at 2.47–2.67 Å, 3 Er at 3.09–3.22 Å
Fe ×8 at 0.0962 0.2484 0.6536; neighbours 9 Fe at 2.46–2.66 Å, 3 Er at 3.06–3.28 Å
Fe ×4 at 0.0000 0.2836 0.0000; neighbours 1 C at 1.85 Å, 10 Fe at 2.42–2.71 Å, 2 Er at 3.09 Å
Fe ×8 at 0.3531 0.3540 0.7053; neighbours 11 Fe at 2.43–3.51 Å, 2 Er at 2.99–3.05 Å
Fe ×2 at 0.5000 0.5000 0.5000; neighbours 10 Fe at 2.43–2.59 Å, 2 Er at 3.25 Å
Fe ×4 at 0.7500 0.2500 0.0000; neighbours 10 Fe at 2.42–2.62 Å, 2 Er at 3.28 Å
C ×2 at 0.0000 0.5000 0.0000; neighbours 4 Fe at 1.85–1.92 Å, 2 Er at 2.47 Å
Volume 259.8 Å³ per formula unit, formation energy -0.39 eV per formula unit

### YbPd2Au
Space group Fm-3m (No. 225), 16 atoms in the conventional cell
Cell: a = 6.516 Å
Yb ×4 at 0.5000 0.5000 0.0000; neighbours 8 Pd at 2.82 Å, 6 Au at 3.26 Å, 12 Yb at 4.61 Å
Pd ×8 at 0.2500 0.2500 0.2500; neighbours 4 Au at 2.82 Å, 4 Yb at 2.82 Å, 6 Pd at 3.26 Å
Au ×4 at 0.0000 0.0000 0.5000; neighbours 8 Pd at 2.82 Å, 6 Yb at 3.26 Å
Volume 69.2 Å³ per formula unit, formation energy -2.59 eV per formula unit

### Cu10In7
Space group C2/m (No. 12), 68 atoms in the conventional cell
Cell: a = 13.696 Å, b = 11.778 Å, c = 6.676 Å, β = 91.06 °
In ×8 at 0.3444 0.2245 0.3873; neighbours 7 Cu at 2.58–2.96 Å, 4 In at 3.05–3.39 Å
In ×4 at 0.5351 0.0000 0.2842; neighbours 8 Cu at 2.63–2.80 Å, 3 In at 3.05–3.31 Å
In ×8 at 0.5686 0.7262 0.1978; neighbours 8 Cu at 2.59–3.05 Å, 4 In at 3.05–3.39 Å
In ×4 at 0.2373 0.0000 0.0664; neighbours 10 Cu at 2.63–2.98 Å, 1 In at 3.05 Å
In ×4 at 0.1665 0.0000 0.4976; neighbours 8 Cu at 2.63–2.81 Å, 3 In at 3.05–3.34 Å
Cu ×8 at 0.6073 0.3884 0.8474; neighbours 6 Cu at 2.52–2.73 Å, 5 In at 2.58–2.81 Å
Cu ×8 at 0.5941 0.8865 0.9388; neighbours 6 In at 2.59–3.05 Å, 5 Cu at 2.67–2.72 Å
Cu ×4 at 0.5000 0.3879 0.5000; neighbours 6 In at 2.61–2.96 Å, 5 Cu at 2.64–2.72 Å
Cu ×8 at 0.7046 0.8871 0.2753; neighbours 5 Cu at 2.53–2.72 Å, 6 In at 2.66–2.80 Å
Cu ×4 at 0.9504 0.0000 0.8327; neighbours 7 Cu at 2.52–2.68 Å, 4 In at 2.67–2.70 Å
Cu ×4 at 0.2500 0.2500 0.0000; neighbours 6 Cu at 2.53–2.73 Å, 6 In at 2.85–2.98 Å
Cu ×4 at 0.6486 0.0000 0.6083; neighbours 6 In at 2.63–2.65 Å, 4 Cu at 2.70–2.71 Å
Volume 269.2 Å³ per formula unit, formation energy -1.87 eV per formula unit

### LiMg2
Space group Cmcm (No. 63), 12 atoms in the conventional cell
Cell: a = 3.145 Å, b = 16.274 Å, c = 5.051 Å
Li ×4 at 0.0000 0.8897 0.2500; neighbours 10 Mg at 3.11–3.15 Å, 2 Li at 3.15 Å
Mg ×4 at 0.5000 0.7220 0.2500; neighbours 8 Mg at 3.11–3.15 Å, 4 Li at 3.11–3.15 Å
Mg ×4 at 0.0000 0.5556 0.2500; neighbours 6 Li at 3.11–3.12 Å, 6 Mg at 3.11–3.15 Å
Volume 64.6 Å³ per formula unit, formation energy -0.09 eV per formula unit

---

# Crystal structure (±0.03 eV per atom)

### Sr4CoCeMn4O15
Space group P1 (No. 1), 25 atoms in the conventional cell
Cell: a = 5.375 Å, b = 6.587 Å, c = 8.539 Å, α = 74.88 °, β = 71.76 °, γ = 89.58 °
Sr ×1; neighbours 12 O at 2.58–2.97 Å
Sr ×1; neighbours 12 O at 2.55–2.95 Å
Sr ×1; neighbours 12 O at 2.63–3.09 Å
Sr ×1; neighbours 12 O at 2.54–2.98 Å
Ce ×1; neighbours 12 O at 2.37–3.01 Å
Mn ×1; neighbours 6 O at 1.80–1.98 Å
Mn ×1; neighbours 6 O at 1.81–1.95 Å
Mn ×1; neighbours 6 O at 1.82–1.93 Å
Mn ×1; neighbours 6 O at 1.83–1.97 Å
Co ×1; neighbours 6 O at 1.95–2.05 Å
O ×1; neighbours 2 Mn at 1.90–1.95 Å, 2 Ce at 2.37–3.01 Å, 2 Sr at 2.71–2.75 Å
O ×1; neighbours 1 Mn at 1.81 Å, 1 Co at 1.99 Å, 4 Sr at 2.64–2.72 Å
O ×1; neighbours 2 Mn at 1.92–1.93 Å, 1 Ce at 2.56 Å, 3 Sr at 2.64–2.79 Å
O ×1; neighbours 1 Mn at 1.82 Å, 1 Co at 1.98 Å, 1 Ce at 2.64 Å, 3 Sr at 2.67–2.77 Å
O ×1; neighbours 2 Mn at 1.91–1.92 Å, 4 Sr at 2.63–2.76 Å
O ×1; neighbours 2 Mn at 1.89–1.91 Å, 3 Sr at 2.54–2.95 Å, 1 Ce at 2.91 Å
O ×1; neighbours 2 Mn at 1.86–1.96 Å, 1 Ce at 2.58 Å, 3 Sr at 2.58–2.84 Å
O ×1; neighbours 2 Mn at 1.91 Å, 3 Sr at 2.62–2.82 Å, 1 Ce at 2.72 Å
O ×1; neighbours 1 Mn at 1.83 Å, 1 Co at 1.95 Å, 3 Sr at 2.58–2.82 Å, 1 Ce at 2.75 Å
O ×1; neighbours 1 Mn at 1.84 Å, 1 Co at 1.96 Å, 4 Sr at 2.64–2.69 Å
O ×1; neighbours 1 Mn at 1.86 Å, 1 Co at 2.05 Å, 1 Ce at 2.39 Å, 3 Sr at 2.68–3.09 Å
O ×1; neighbours 2 Mn at 1.92 Å, 1 Ce at 2.43 Å, 3 Sr at 2.64–2.98 Å
O ×1; neighbours 2 Mn at 1.89–1.97 Å, 1 Ce at 2.42 Å, 3 Sr at 2.55–2.97 Å
O ×1; neighbours 1 Mn at 1.80 Å, 1 Co at 1.99 Å, 4 Sr at 2.63–2.71 Å
O ×1; neighbours 2 Mn at 1.89–1.98 Å, 1 Ce at 2.43 Å, 3 Sr at 2.63–2.87 Å
Volume 276.2 Å³ per formula unit, formation energy -64.02 eV per formula unit